Polymorphs of TiO (calculated, from a machine-learned potential, ±0.3 kcal/mol)

a) P6_3/mmc, 19.1 Å³ per formula unit, relative energy 4.7 kcal/mol; a = 2.824 Å, c = 5.520 Å
   Ti: 6 O at 2.14 Å, 6 Ti at 2.82 Å
   O: 6 Ti at 2.14 Å

b) P-62m, 20.4 Å³ per formula unit, relative energy 0.0 kcal/mol; a = 4.971 Å, c = 2.863 Å
   Ti: 3 to 6 O at 1.97–2.09 Å, 2 to 5 Ti at 2.86 Å
   O: 5 Ti at 1.97–2.09 Å

c) P1, 22.7 Å³ per formula unit, relative energy 15.0 kcal/mol; a = 10.334 Å, b = 10.348 Å, c = 10.612 Å, α = 89.8 °, β = 89.4 °, γ = 89.8 °
   Ti: 3 to 7 O at 1.85–2.82 Å, 0 to 7 Ti at 2.46–2.88 Å
   O: 3 to 6 Ti at 1.85–2.82 Å


Average voltages against Li, lowest structures at 0 K (±0.13 V)

composition without Li  step                        Li per unit of it  voltage against Li metal (V)
TiSi2O6                 TiSi2O6 to LiTiSi2O6        0 to 1             2.29
TiVO4                   TiVO4 to LiTiVO4            0 to 1             2.82
TiVO4                   LiTiVO4 to Li2TiVO4         1 to 2             1.69
TiV3O8                  TiV3O8 to Li2TiV3O8         0 to 2             2.81
TiV3O8                  Li2TiV3O8 to Li4TiV3O8      2 to 4             2.08
Ti2P3O12                LiTi2P3O12 to Li2Ti2P3O12   1 to 2             2.77
Ti2P3O12                Li2Ti2P3O12 to Li3Ti2P3O12  2 to 3             2.32


E2Ti2O7, E = Ce, Sm, Eu, Dy and Tm, space group Fd-3m (No. 227) (±0.03 eV per atom)

compound: Ce2Ti2O7, Sm2Ti2O7, Eu2Ti2O7, Dy2Ti2O7, Tm2Ti2O7
a (Å): 10.310, 10.176, 10.154, 10.067, 10.000
E–O distance (Å): 2.23, 2.20, 2.20, 2.18, 2.16
formation energy from the elements (eV per formula unit): -39.62, -39.68, -37.97, -40.04, -40.13